Al4CO polymorphs (computed, from a machine-learned potential, ±7 meV/atom)

1) Pm, 79.6 Å³ per formula unit, energy above the lowest 553 meV/atom
   Al: 6 Al at 2.78–2.97 Å
   Al: 2 O at 1.83 Å, 4 Al at 2.79 Å
   Al: 12 Al at 2.78–2.97 Å
   Al: 10 Al at 2.78–2.97 Å
   C: 1 O at 1.53 Å
   O: 1 C at 1.53 Å, 2 Al at 1.83 Å
2) Cm, 78.5 Å³ per formula unit, energy above the lowest 0 meV/atom
   Al: 2 C at 2.00 Å, 1 O at 2.02 Å, 2 Al at 2.92 Å
   Al: 2 O at 1.93 Å, 1 C at 2.06 Å, 1 Al at 2.68 Å
   Al: 1 C at 1.97 Å, 6 Al at 2.68–3.00 Å
   Al: 1 O at 1.89 Å, 1 C at 1.97 Å, 3 Al at 2.70–3.00 Å
   C: 5 Al at 1.97–2.06 Å
   O: 4 Al at 1.89–2.02 Å
3) Pm, 75.2 Å³ per formula unit, energy above the lowest 128 meV/atom
   Al: 2 C at 2.04 Å, 7 Al at 2.68–2.94 Å
   Al: 1 O at 1.98 Å, 1 C at 2.30 Å, 2 Al at 2.94 Å
   Al: 1 O at 1.85 Å, 1 C at 2.01 Å, 2 Al at 2.68 Å
   Al: 2 O at 1.94 Å, 2 C at 2.04 Å, 1 Al at 2.82 Å
   C: 6 Al at 2.01–2.30 Å
   O: 4 Al at 1.85–1.98 Å